# Crystal structure (calculated, machine-learned potential, ±0.05 eV/atom)

LaPdP
Space group P6_3/mmc (No. 194), 6 atoms in the conventional cell
Cell: a = 4.257 Å, c = 7.871 Å
La ×2 at 0.0000 0.0000 0.5000
P ×2 at 0.6667 0.3333 0.7500
Pd ×2 at 0.3333 0.6667 0.7500
Volume 61.8 Å³ per formula unit, formation energy -1.397 eV/atom